Crystal structures (calculated, machine-learned potential, ±3 kJ/mol per atom)

### BaLaCl5
Space group Cc (No. 9), 28 atoms in the conventional cell
Cell: a = 11.016 Å, b = 8.296 Å, c = 10.699 Å, β = 107.64 °
Ba ×4; neighbours 7 Cl at 3.03–3.36 Å
La ×4; neighbours 6 Cl at 2.74–2.80 Å
Cl ×4; neighbours 1 La at 2.74 Å, 1 Ba at 3.03 Å
Cl ×4; neighbours 1 La at 2.79 Å, 2 Ba at 3.09–3.36 Å
Cl ×4; neighbours 2 La at 2.80 Å, 1 Ba at 3.15 Å
Cl ×4; neighbours 1 La at 2.80 Å, 2 Ba at 3.09–3.36 Å
Cl ×4; neighbours 1 La at 2.74 Å, 1 Ba at 3.04 Å
Volume 233.0 Å³ per formula unit, formation energy -1830 kJ/mol

### Ba3La2Cl12
Space group P-1 (No. 2), 34 atoms in the conventional cell
Cell: a = 8.829 Å, b = 8.997 Å, c = 13.089 Å, α = 109.53 °, β = 101.41 °, γ = 99.54 °
Ba ×2; neighbours 9 Cl at 3.02–3.53 Å
Ba ×2; neighbours 10 Cl at 3.08–3.78 Å
Ba ×2; neighbours 10 Cl at 3.12–3.47 Å
La ×2; neighbours 8 Cl at 2.83–3.06 Å
La ×2; neighbours 8 Cl at 2.75–3.10 Å
Cl ×2; neighbours 1 La at 2.90 Å, 3 Ba at 3.08–3.39 Å
Cl ×2; neighbours 1 La at 2.90 Å, 3 Ba at 3.14–3.44 Å
Cl ×2; neighbours 2 La at 2.83–2.99 Å, 1 Ba at 3.18 Å
Cl ×2; neighbours 1 La at 2.83 Å, 3 Ba at 3.14–3.72 Å
Cl ×2; neighbours 1 La at 2.86 Å, 3 Ba at 3.06–3.78 Å
Cl ×2; neighbours 1 La at 2.90 Å, 3 Ba at 3.16–3.22 Å
Cl ×2; neighbours 2 La at 2.96–3.10 Å, 2 Ba at 3.40–3.47 Å
Cl ×2; neighbours 2 La at 2.82–2.97 Å, 1 Ba at 3.21 Å
Cl ×2; neighbours 4 Ba at 3.12–3.15 Å
Cl ×2; neighbours 2 La at 2.83–3.06 Å, 2 Ba at 3.21–3.53 Å
Cl ×2; neighbours 1 La at 2.75 Å, 2 Ba at 3.02–3.34 Å
Cl ×2; neighbours 2 La at 2.95–2.98 Å, 2 Ba at 3.11–3.14 Å
Volume 464.9 Å³ per formula unit, formation energy -4701 kJ/mol

### BaLaCl5
Space group P2_1 (No. 4), 28 atoms in the conventional cell
Cell: a = 6.980 Å, b = 11.056 Å, c = 10.126 Å, β = 90.57 °
Ba ×2; neighbours 8 Cl at 3.04–3.56 Å
Ba ×2; neighbours 10 Cl at 2.99–3.83 Å
La ×2; neighbours 8 Cl at 2.78–3.37 Å
La ×2; neighbours 8 Cl at 2.76–2.99 Å
Cl ×2; neighbours 2 La at 2.94–3.37 Å, 2 Ba at 3.41–3.65 Å
Cl ×2; neighbours 2 La at 2.84–2.98 Å, 1 Ba at 3.18 Å
Cl ×2; neighbours 2 La at 2.87–2.95 Å, 1 Ba at 3.08 Å
Cl ×2; neighbours 1 La at 2.79 Å, 3 Ba at 3.10–3.83 Å
Cl ×2; neighbours 1 La at 2.77 Å, 2 Ba at 3.09–3.25 Å
Cl ×2; neighbours 1 La at 2.78 Å, 3 Ba at 3.05–3.75 Å
Cl ×2; neighbours 1 La at 2.76 Å, 2 Ba at 3.04–3.18 Å
Cl ×2; neighbours 2 La at 2.90–2.92 Å, 2 Ba at 3.21–3.56 Å
Cl ×2; neighbours 2 La at 2.86–2.92 Å, 1 Ba at 2.99 Å
Cl ×2; neighbours 2 La at 2.97–2.99 Å, 1 Ba at 3.16 Å
Volume 195.4 Å³ per formula unit, formation energy -1900 kJ/mol

### Ba5La2Cl16
Space group Cc (No. 9), 92 atoms in the conventional cell
Cell: a = 15.544 Å, b = 9.781 Å, c = 19.460 Å, β = 90.25 °
Ba ×4; neighbours 8 Cl at 3.09–3.32 Å
Ba ×4; neighbours 8 Cl at 3.07–3.34 Å
Ba ×4; neighbours 8 Cl at 3.03–3.38 Å
Ba ×4; neighbours 7 Cl at 3.02–3.21 Å
Ba ×4; neighbours 9 Cl at 3.11–3.56 Å
La ×4; neighbours 6 Cl at 2.73–2.81 Å
La ×4; neighbours 6 Cl at 2.76–2.83 Å
Cl ×4; neighbours 1 La at 2.80 Å, 3 Ba at 3.21–3.34 Å
Cl ×4; neighbours 1 La at 2.75 Å, 2 Ba at 3.09–3.29 Å
Cl ×4; neighbours 1 La at 2.73 Å, 2 Ba at 3.05–3.16 Å
Cl ×4; neighbours 1 La at 2.79 Å, 2 Ba at 3.06–3.18 Å
Cl ×4; neighbours 4 Ba at 3.09–3.38 Å
Cl ×4; neighbours 3 Ba at 3.03–3.15 Å
Cl ×4; neighbours 4 Ba at 3.13–3.32 Å
Cl ×4; neighbours 3 Ba at 3.06–3.14 Å
Cl ×4; neighbours 1 La at 2.79 Å, 2 Ba at 3.13–3.20 Å
Cl ×4; neighbours 1 La at 2.79 Å, 2 Ba at 3.13 Å
Cl ×4; neighbours 1 La at 2.81 Å, 2 Ba at 3.18 Å
Cl ×4; neighbours 1 La at 2.77 Å, 2 Ba at 3.12–3.14 Å
Cl ×4; neighbours 1 La at 2.76 Å, 2 Ba at 3.11–3.19 Å
Cl ×4; neighbours 1 La at 2.83 Å, 3 Ba at 3.21–3.56 Å
Cl ×4; neighbours 1 La at 2.76 Å, 2 Ba at 3.02–3.12 Å
Cl ×4; neighbours 1 La at 2.77 Å, 2 Ba at 3.05–3.28 Å
Volume 739.6 Å³ per formula unit, formation energy -6275 kJ/mol

### BaLaCl5
Space group P2_1/c (No. 14), 56 atoms in the conventional cell
Cell: a = 7.023 Å, b = 15.221 Å, c = 15.706 Å, β = 116.10 °
Ba ×4; neighbours 10 Cl at 3.12–3.81 Å
Ba ×4; neighbours 10 Cl at 3.04–3.61 Å
La ×4; neighbours 8 Cl at 2.78–3.11 Å
La ×4; neighbours 8 Cl at 2.75–3.04 Å
Cl ×4; neighbours 1 La at 2.78 Å, 2 Ba at 3.07–3.17 Å
Cl ×4; neighbours 1 La at 2.88 Å, 3 Ba at 3.16–3.35 Å
Cl ×4; neighbours 2 La at 2.93 Å, 1 Ba at 3.23 Å
Cl ×4; neighbours 2 La at 2.85–2.89 Å, 1 Ba at 3.42 Å
Cl ×4; neighbours 2 La at 2.84–2.88 Å, 1 Ba at 3.22 Å
Cl ×4; neighbours 1 La at 3.04 Å, 4 Ba at 3.12–3.81 Å
Cl ×4; neighbours 2 La at 2.87–2.96 Å, 2 Ba at 3.23–3.25 Å
Cl ×4; neighbours 2 La at 2.85–3.11 Å, 2 Ba at 3.21–3.61 Å
Cl ×4; neighbours 1 La at 2.75 Å, 2 Ba at 3.04–3.13 Å
Cl ×4; neighbours 2 La at 2.85–3.10 Å, 2 Ba at 3.18–3.35 Å
Volume 188.5 Å³ per formula unit, formation energy -1913 kJ/mol

### BaLaCl5
Space group P-1 (No. 2), 28 atoms in the conventional cell
Cell: a = 5.377 Å, b = 7.080 Å, c = 19.459 Å, α = 92.94 °, β = 90.10 °, γ = 90.00 °
Ba ×2; neighbours 11 Cl at 3.12–3.78 Å
Ba ×2; neighbours 11 Cl at 3.12–3.79 Å
La ×2; neighbours 8 Cl at 2.80–3.04 Å
La ×2; neighbours 8 Cl at 2.80–3.04 Å
Cl ×2; neighbours 1 La at 2.91 Å, 4 Ba at 3.24–3.78 Å
Cl ×2; neighbours 1 La at 2.84 Å, 3 Ba at 3.22–3.27 Å
Cl ×2; neighbours 1 La at 2.80 Å, 3 Ba at 3.12–3.36 Å
Cl ×2; neighbours 3 La at 2.85–3.04 Å
Cl ×2; neighbours 2 La at 2.90–2.97 Å, 1 Ba at 3.17 Å
Cl ×2; neighbours 2 La at 2.90–2.98 Å, 1 Ba at 3.16 Å
Cl ×2; neighbours 3 La at 2.85–3.04 Å
Cl ×2; neighbours 1 La at 2.80 Å, 3 Ba at 3.12–3.36 Å
Cl ×2; neighbours 1 La at 2.84 Å, 3 Ba at 3.22–3.27 Å
Cl ×2; neighbours 1 La at 2.91 Å, 4 Ba at 3.25–3.79 Å
Volume 184.9 Å³ per formula unit, formation energy -1903 kJ/mol

### Ba2LaCl7
Space group P2_1 (No. 4), 40 atoms in the conventional cell
Cell: a = 6.804 Å, b = 15.686 Å, c = 10.601 Å, β = 90.84 °
Ba ×2; neighbours 10 Cl at 3.13–3.85 Å
Ba ×2; neighbours 10 Cl at 3.12–4.05 Å
Ba ×2; neighbours 10 Cl at 3.12–4.05 Å
Ba ×2; neighbours 10 Cl at 3.12–3.80 Å
La ×2; neighbours 7 Cl at 2.78–2.89 Å
La ×2; neighbours 7 Cl at 2.78–2.89 Å
Cl ×2; neighbours 1 La at 2.87 Å, 2 Ba at 3.12 Å
Cl ×2; neighbours 1 La at 2.83 Å, 3 Ba at 3.16–3.25 Å
Cl ×2; neighbours 1 La at 2.83 Å, 3 Ba at 3.16–3.26 Å
Cl ×2; neighbours 1 La at 2.84 Å, 3 Ba at 3.21–3.29 Å
Cl ×2; neighbours 1 La at 2.87 Å, 2 Ba at 3.12 Å
Cl ×2; neighbours 1 La at 2.84 Å, 3 Ba at 3.21–3.29 Å
Cl ×2; neighbours 1 La at 2.81 Å, 3 Ba at 3.25–3.80 Å
Cl ×2; neighbours 1 La at 2.81 Å, 3 Ba at 3.25–3.85 Å
Cl ×2; neighbours 1 La at 2.89 Å, 3 Ba at 3.20–3.23 Å
Cl ×2; neighbours 1 La at 2.89 Å, 3 Ba at 3.20–3.23 Å
Cl ×2; neighbours 1 La at 2.78 Å, 3 Ba at 3.19–4.05 Å
Cl ×2; neighbours 1 La at 2.78 Å, 3 Ba at 3.19–4.05 Å
Cl ×2; neighbours 1 La at 2.84 Å, 3 Ba at 3.14–3.21 Å
Cl ×2; neighbours 1 La at 2.84 Å, 3 Ba at 3.14–3.21 Å
Volume 282.8 Å³ per formula unit, formation energy -2794 kJ/mol

### Ba9La5Cl33
Space group P-1 (No. 2), 94 atoms in the conventional cell
Cell: a = 11.345 Å, b = 11.370 Å, c = 21.906 Å, α = 100.66 °, β = 99.36 °, γ = 107.92 °
Ba ×2; neighbours 10 Cl at 3.13–3.41 Å
Ba ×2; neighbours 10 Cl at 3.12–3.64 Å
Ba ×2; neighbours 9 Cl at 3.02–3.35 Å
Ba ×2; neighbours 10 Cl at 3.12–3.41 Å
Ba ×2; neighbours 10 Cl at 3.07–3.65 Å
Ba ×2; neighbours 10 Cl at 3.15–3.62 Å
Ba ×2; neighbours 10 Cl at 3.12–3.55 Å
Ba ×2; neighbours 7 Cl at 3.00–3.12 Å
Ba ×2; neighbours 10 Cl at 3.08–3.89 Å
La ×2; neighbours 9 Cl at 2.81–3.07 Å
La ×2; neighbours 9 Cl at 2.84–3.09 Å
La ×2; neighbours 8 Cl at 2.84–2.92 Å
La ×2; neighbours 8 Cl at 2.81–2.93 Å
La ×2; neighbours 8 Cl at 2.82–2.93 Å
Cl ×2; neighbours 1 La at 2.84 Å, 3 Ba at 3.02–3.65 Å
Cl ×2; neighbours 2 La at 2.90–2.99 Å, 2 Ba at 3.11–3.17 Å
Cl ×2; neighbours 1 La at 2.81 Å, 3 Ba at 3.07–3.64 Å
Cl ×2; neighbours 1 La at 2.84 Å, 3 Ba at 3.03–3.48 Å
Cl ×2; neighbours 2 La at 2.89 Å, 2 Ba at 3.28–3.55 Å
Cl ×2; neighbours 1 La at 3.00 Å, 3 Ba at 3.14–3.29 Å
Cl ×2; neighbours 2 La at 2.86–2.94 Å, 2 Ba at 3.44–3.62 Å
Cl ×2; neighbours 2 La at 3.06 Å, 1 Ba at 3.35 Å
Cl ×2; neighbours 1 La at 3.00 Å, 3 Ba at 3.16–3.21 Å
Cl ×2; neighbours 1 La at 2.81 Å, 3 Ba at 3.09–3.48 Å
Cl ×2; neighbours 2 La at 2.98–3.02 Å, 2 Ba at 3.10–3.15 Å
Cl ×2; neighbours 1 La at 2.99 Å, 3 Ba at 3.09–3.26 Å
Cl ×2; neighbours 2 La at 2.86–2.91 Å, 1 Ba at 3.28 Å
Cl ×2; neighbours 4 Ba at 3.10–3.18 Å
Cl ×2; neighbours 2 La at 2.90 Å, 2 Ba at 3.41–3.64 Å
Cl ×2; neighbours 4 Ba at 3.00–3.14 Å
Cl ×2; neighbours 1 La at 2.87 Å, 3 Ba at 3.19–3.26 Å
Cl ×2; neighbours 4 Ba at 3.09–3.20 Å
Cl ×2; neighbours 2 La at 2.88–2.91 Å, 2 Ba at 3.44–3.48 Å
Cl ×2; neighbours 1 La at 2.91 Å, 3 Ba at 3.07–3.22 Å
Cl ×2; neighbours 1 La at 2.88 Å, 3 Ba at 3.07–3.14 Å
Cl ×2; neighbours 1 La at 2.87 Å, 3 Ba at 3.05–3.20 Å
Cl ×2; neighbours 1 La at 2.98 Å, 3 Ba at 3.10–3.25 Å
Cl ×2; neighbours 2 La at 2.82–2.90 Å, 1 Ba at 3.32 Å
Cl ×2; neighbours 2 La at 2.89 Å, 2 Ba at 3.29–3.89 Å
Cl ×2; neighbours 2 La at 2.92–3.09 Å, 2 Ba at 3.12–3.28 Å
Cl ×2; neighbours 1 La at 2.91 Å, 3 Ba at 3.17–3.25 Å
Cl ×2; neighbours 2 La at 2.82–2.93 Å, 1 Ba at 3.56 Å
Cl ×2; neighbours 1 La at 2.90 Å, 3 Ba at 3.14–3.22 Å
Cl ×2; neighbours 1 La at 2.87 Å, 3 Ba at 3.19–3.35 Å
Cl ×2; neighbours 2 La at 2.93 Å, 2 Ba at 3.11–3.31 Å
Cl ×2; neighbours 4 Ba at 3.12–3.44 Å
Cl ×2; neighbours 1 La at 2.92 Å, 3 Ba at 3.05–3.24 Å
Volume 1284.2 Å³ per formula unit, formation energy -13199 kJ/mol